K3QBr6 (Fm-3m), Q = Al, Ga, In and Tl (computed, from a machine-learned potential, ±3 kJ/mol per atom)

compound,a (Å),volume per formula unit (Å³),Q–Br distance (Å),formation energy (kJ/mol)
K3AlBr6,10.972,330.2,2.47,-1605
K3GaBr6,11.025,335.1,2.50,-1441
K3InBr6,11.299,360.6,2.63,-1471
K3TlBr6,11.398,370.2,2.69,-1279